## Crystal structures (calculated, ±1.2 kcal/mol per atom)

### K2CdSb2
Space group Pm (No. 6), 5 atoms in the conventional cell
Cell: a = 3.702 Å, b = 3.708 Å, c = 13.173 Å, β = 90.15 °
K ×1; neighbours 4 Sb at 3.50 Å, 8 K at 3.70–5.00 Å
K ×1; neighbours 4 Sb at 3.50 Å, 8 K at 3.70–5.00 Å
Cd ×1; neighbours 4 Sb at 2.83 Å
Sb ×1; neighbours 2 Cd at 2.83 Å, 4 K at 3.50 Å
Sb ×1; neighbours 2 Cd at 2.83 Å, 4 K at 3.50 Å
Volume 180.8 Å³ per formula unit, formation energy -10 kcal/mol

### KSr2Cd2Sb3
Space group Pnma (No. 62), 32 atoms in the conventional cell
Cell: a = 12.621 Å, b = 4.808 Å, c = 16.270 Å
K ×4; neighbours 5 Sb at 3.39–3.84 Å, 3 Cd at 3.61–3.83 Å, 4 K at 3.71–4.81 Å, 4 Sr at 4.36–4.60 Å
Sr ×4; neighbours 6 Sb at 3.29–3.53 Å, 3 Cd at 3.43–3.82 Å, 4 Sr at 4.08–4.81 Å, 3 K at 4.37–4.60 Å
Sr ×4; neighbours 6 Sb at 3.32–3.78 Å, 5 Cd at 3.37–3.78 Å, 6 Sr at 4.08–4.81 Å, 1 K at 4.36 Å
Cd ×4; neighbours 4 Sb at 2.87–2.95 Å, 4 Sr at 3.43–3.78 Å, 2 K at 3.61 Å
Cd ×4; neighbours 4 Sb at 2.81–3.02 Å, 4 Sr at 3.37–3.82 Å, 1 K at 3.83 Å
Sb ×4; neighbours 3 Cd at 2.81–2.90 Å, 3 Sr at 3.29–3.78 Å, 2 K at 3.39 Å
Sb ×4; neighbours 2 Cd at 2.87–2.95 Å, 4 Sr at 3.39 Å, 3 K at 3.55–3.84 Å
Sb ×4; neighbours 3 Cd at 2.95–3.02 Å, 5 Sr at 3.32–3.53 Å
Volume 246.8 Å³ per formula unit, formation energy -152 kcal/mol

### K2CdSnSe4
Space group I-42m (No. 121), 16 atoms in the conventional cell
Cell: a = 7.974 Å, c = 6.908 Å
K ×4; neighbours 8 Se at 3.36–3.47 Å
Cd ×2; neighbours 4 Se at 2.68 Å
Sn ×2; neighbours 4 Se at 2.54 Å
Se ×8; neighbours 1 Sn at 2.54 Å, 1 Cd at 2.68 Å, 4 K at 3.36–3.47 Å
Volume 219.6 Å³ per formula unit, formation energy -185 kcal/mol

### K6Cd4Sn3Se13
Space group R3m (No. 160), 78 atoms in the conventional cell
Cell: a = 14.765 Å, c = 15.651 Å
K ×9; neighbours 6 Se at 3.34–3.90 Å
K ×9; neighbours 6 Se at 3.24–3.88 Å
Cd ×3; neighbours 4 Se at 2.56–2.64 Å
Cd ×9; neighbours 4 Se at 2.61–2.64 Å
Sn ×9; neighbours 4 Se at 2.50–2.53 Å
Se ×18; neighbours 1 Sn at 2.53 Å, 1 Cd at 2.63 Å, 4 K at 3.57–3.90 Å
Se ×3; neighbours 4 Cd at 2.56–2.64 Å
Se ×9; neighbours 1 Sn at 2.53 Å, 1 Cd at 2.64 Å, 2 K at 3.34 Å
Se ×9; neighbours 1 Sn at 2.50 Å, 1 Cd at 2.61 Å, 2 K at 3.24 Å
Volume 985.0 Å³ per formula unit, formation energy -537 kcal/mol

### K2CdSn
Space group Cmcm (No. 63), 16 atoms in the conventional cell
Cell: a = 10.773 Å, b = 8.486 Å, c = 6.380 Å
K ×8; neighbours 4 Sn at 3.68–3.77 Å, 7 K at 3.73–4.56 Å, 4 Cd at 3.90–4.05 Å
Cd ×4; neighbours 2 Sn at 2.76 Å, 2 Cd at 3.19 Å, 8 K at 3.90–4.05 Å
Sn ×4; neighbours 2 Cd at 2.76 Å, 8 K at 3.68–3.77 Å
Volume 145.8 Å³ per formula unit, formation energy -22 kcal/mol

### K2Cd2Te3
Space group P2_1/c (No. 14), 84 atoms in the conventional cell
Cell: a = 13.137 Å, b = 15.640 Å, c = 14.166 Å, β = 94.10 °
K ×4; neighbours 6 Te at 3.39–3.75 Å, 3 Cd at 3.73–4.19 Å, 4 K at 4.29–4.67 Å
K ×4; neighbours 6 Te at 3.40–4.23 Å, 6 Cd at 3.56–4.12 Å, 2 K at 4.76–4.93 Å
K ×4; neighbours 7 Te at 3.46–4.17 Å, 4 Cd at 3.68–4.33 Å, 4 K at 4.14–4.64 Å
K ×4; neighbours 6 Te at 3.34–3.83 Å, 2 Cd at 3.74–4.16 Å, 4 K at 3.82–4.67 Å
K ×4; neighbours 7 Te at 3.55–3.87 Å, 5 K at 4.01–4.93 Å, 2 Cd at 4.01–4.16 Å
K ×4; neighbours 6 Te at 3.42–3.91 Å, 5 K at 4.01–4.76 Å, 2 Cd at 4.01–4.07 Å
Cd ×4; neighbours 4 Te at 2.83 Å, 1 Cd at 3.45 Å, 4 K at 4.07–4.19 Å
Cd ×4; neighbours 4 Te at 2.78–3.03 Å, 1 Cd at 3.41 Å, 3 K at 3.68–3.86 Å
Cd ×4; neighbours 4 Te at 2.80–2.89 Å, 4 K at 3.74–4.33 Å
Cd ×4; neighbours 4 Te at 2.75–2.97 Å, 1 Cd at 3.45 Å, 3 K at 3.85–4.01 Å
Cd ×4; neighbours 4 Te at 2.81–2.87 Å, 2 Cd at 3.41 Å, 3 K at 3.73–4.12 Å
Cd ×4; neighbours 4 Te at 2.76–2.99 Å, 1 Cd at 3.42 Å, 2 K at 3.56–4.16 Å
Te ×4; neighbours 3 Cd at 2.84–2.85 Å, 5 K at 3.74–4.17 Å
Te ×4; neighbours 2 Cd at 2.76–2.81 Å, 4 K at 3.34–3.64 Å
Te ×4; neighbours 3 Cd at 2.84–2.97 Å, 4 K at 3.55–3.70 Å
Te ×4; neighbours 2 Cd at 2.75–2.82 Å, 5 K at 3.40–3.70 Å
Te ×4; neighbours 2 Cd at 2.78–2.82 Å, 4 K at 3.53–3.62 Å
Te ×4; neighbours 3 Cd at 2.80–2.88 Å, 4 K at 3.48–3.83 Å
Te ×4; neighbours 3 Cd at 2.87–3.03 Å, 4 K at 3.50–3.62 Å
Te ×4; neighbours 3 Cd at 2.83–2.89 Å, 4 K at 3.55–3.85 Å
Te ×4; neighbours 3 Cd at 2.80–2.85 Å, 4 K at 3.67–4.23 Å
Volume 241.9 Å³ per formula unit, formation energy -140 kcal/mol

### K2Cd3Te4
Space group Pnma (No. 62), 36 atoms in the conventional cell
Cell: a = 15.007 Å, b = 11.236 Å, c = 7.267 Å
K ×4; neighbours 6 Te at 3.54–3.65 Å, 3 Cd at 4.14–4.25 Å, 4 K at 4.48–4.76 Å
K ×4; neighbours 6 Te at 3.47–3.66 Å, 2 Cd at 3.99 Å, 4 K at 4.48–4.76 Å
Cd ×8; neighbours 4 Te at 2.77–2.94 Å, 1 Cd at 3.44 Å, 2 K at 3.99–4.25 Å
Cd ×4; neighbours 4 Te at 2.77–2.91 Å, 1 K at 4.14 Å
Te ×4; neighbours 3 Cd at 2.83–2.94 Å, 3 K at 3.51–3.58 Å
Te ×4; neighbours 3 Cd at 2.77–2.85 Å, 3 K at 3.65 Å
Te ×8; neighbours 3 Cd at 2.77–2.91 Å, 3 K at 3.47–3.63 Å
Volume 306.3 Å³ per formula unit, formation energy -165 kcal/mol

### K14Cd9Tl21
Space group P-62m (No. 189), 44 atoms in the conventional cell
Cell: a = 9.767 Å, c = 16.970 Å
K ×6; neighbours 7 Tl at 3.62–3.80 Å, 4 Cd at 3.68–3.79 Å, 5 K at 4.02–4.26 Å
K ×6; neighbours 8 Tl at 3.43–3.92 Å, 5 K at 4.02–4.35 Å
K ×2; neighbours 9 Tl at 3.79–3.92 Å, 6 K at 4.35 Å
Tl ×4; neighbours 3 Tl at 3.15 Å, 3 Cd at 3.37 Å, 6 K at 3.72–3.92 Å
Tl ×6; neighbours 5 Cd at 2.95–3.24 Å, 2 Tl at 3.15 Å, 4 K at 3.50–3.64 Å
Tl ×3; neighbours 6 Tl at 3.07–3.39 Å, 4 K at 3.52–3.92 Å
Tl ×2; neighbours 6 Tl at 3.08–3.39 Å, 6 K at 3.70–3.81 Å
Tl ×6; neighbours 4 Tl at 3.07–3.21 Å, 6 K at 3.43–3.80 Å
Cd ×3; neighbours 4 Cd at 2.81–2.97 Å, 2 Tl at 2.95 Å, 4 K at 3.79 Å
Cd ×6; neighbours 4 Cd at 2.93–3.03 Å, 6 Tl at 3.15–3.37 Å, 2 K at 3.68 Å
Volume 1401.8 Å³ per formula unit, formation energy -151 kcal/mol